Isostructural SmNi2G2, G = As, Sb and Bi, P4/nmm (No. 129) (calculated, ±1.2 kcal/mol per atom)

| compound | a (Å) | c (Å) | volume per formula unit (Å³) | formation energy from the elements (kcal/mol) |
| --- | --- | --- | --- | --- |
| SmNi2As2 | 4.152 | 9.340 | 80.5 | -108 |
| SmNi2Sb2 | 4.406 | 9.906 | 96.1 | -85 |
| SmNi2Bi2 | 4.571 | 10.027 | 104.7 | -49 |

* * *

Isostructural SmNi2J2, J = Si, Ge and Sn, I4/mmm (No. 139)

- SmNi2Si2: a 3.985 Å, c 9.585 Å, volume per formula unit 76.1 Å³, formation energy -97 kcal/mol
- SmNi2Ge2: a 4.061 Å, c 9.838 Å, volume per formula unit 81.1 Å³, formation energy -90 kcal/mol
- SmNi2Sn2: a 4.331 Å, c 10.444 Å, volume per formula unit 97.9 Å³, formation energy -67 kcal/mol

* * *

Isostructural SmLSn, L = Ni, Pd and Pt, Pnma (No. 62)

SmNiSn: a 7.271 Å; b 4.503 Å; c 7.588 Å; L–Sn distance 2.60 Å; energy of formation -54 kcal/mol. SmPdSn: a 7.281 Å; b 4.623 Å; c 7.873 Å; L–Sn distance 2.68 Å; energy of formation -73 kcal/mol. SmPtSn: a 7.243 Å; b 4.567 Å; c 7.927 Å; L–Sn distance 2.68 Å; energy of formation -81 kcal/mol.